# Crystal structures (computed, from a machine-learned potential, ±0.05 eV/atom)

EuOs4Sb12
Space group Im-3 (No. 204), 34 atoms in the conventional cell
Cell: a = 9.296 Å
Eu ×2; neighbours 12 Sb at 3.49 Å, 8 Os at 4.03 Å
Sb ×24; neighbours 2 Os at 2.62 Å, 2 Sb at 2.90–2.95 Å, 1 Eu at 3.49 Å
Os ×8; neighbours 6 Sb at 2.62 Å, 2 Eu at 4.03 Å
Volume 401.6 Å³ per formula unit, formation energy -0.231 eV/atom
Same arrangement of atoms: YbFe4P12, CeOs4P12, LaRu4P12, EuPt4Ge12

EuP7
Space group P2_1/c (No. 14), 32 atoms in the conventional cell
Cell: a = 10.550 Å, b = 5.678 Å, c = 13.228 Å, β = 123.84 °
Eu ×4; neighbours 10 P at 3.04–3.64 Å
P ×4; neighbours 3 P at 2.18–2.23 Å, 1 Eu at 3.19 Å
P ×4; neighbours 3 P at 2.18–2.23 Å, 2 Eu at 3.24–3.64 Å
P ×4; neighbours 3 P at 2.19–2.23 Å, 1 Eu at 3.18 Å
P ×4; neighbours 2 P at 2.18 Å, 2 Eu at 3.07–3.10 Å
P ×4; neighbours 3 P at 2.19–2.21 Å, 1 Eu at 3.11 Å
P ×4; neighbours 2 P at 2.18 Å, 2 Eu at 3.05–3.18 Å
P ×4; neighbours 3 P at 2.20–2.23 Å, 1 Eu at 3.04 Å
Volume 164.6 Å³ per formula unit, formation energy -0.413 eV/atom